Crystal structure (computed, from a machine-learned potential, ±0.03 eV/atom)

Li4Co3Fe2Ti3O16
Space group P1 (No. 1), 28 atoms in the conventional cell
Cell: a = 5.686 Å, b = 5.694 Å, c = 9.410 Å, α = 89.82 °, β = 89.87 °, γ = 60.77 °
Li ×1 at 0.3301 0.3274 0.1093
Li ×1 at 0.0119 0.0127 0.0059
Li ×1 at 0.0082 0.0057 0.5019
Li ×1 at 0.6634 0.6648 0.6023
Ti ×1 at 0.1643 0.6596 0.7848
Ti ×1 at 0.6588 0.1682 0.7836
Ti ×1 at 0.8277 0.8276 0.2830
Fe ×1 at 0.3316 0.3346 0.5032
Fe ×1 at 0.6621 0.6631 0.0094
Co ×1 at 0.1713 0.1711 0.7864
Co ×1 at 0.3392 0.8297 0.2870
Co ×1 at 0.8307 0.3378 0.2874
O ×1 at 0.1619 0.6771 0.4003
O ×1 at 0.4822 0.4833 0.6650
O ×1 at 0.3346 0.3344 0.8987
O ×1 at 0.0033 0.0033 0.6877
O ×1 at 0.0040 0.0040 0.1905
O ×1 at 0.6770 0.1635 0.3996
O ×1 at 0.0335 0.4795 0.6620
O ×1 at 0.4792 0.0346 0.6615
O ×1 at 0.8372 0.8376 0.9013
O ×1 at 0.1610 0.1641 0.3903
O ×1 at 0.5152 0.9625 0.1628
O ×1 at 0.9642 0.5123 0.1640
O ×1 at 0.6636 0.6620 0.3951
O ×1 at 0.3260 0.8379 0.8979
O ×1 at 0.5188 0.5157 0.1735
O ×1 at 0.8382 0.3262 0.8980
Volume 265.9 Å³ per formula unit, formation energy -2.197 eV/atom

---

Crystal structures (±0.05 eV/atom)

Li4Co4Fe4TiO18
Space group Pmc2_1 (No. 26), 62 atoms in the conventional cell
Cell: a = 2.832 Å, b = 8.805 Å, c = 23.511 Å
Li ×2 at 0.5000 0.9370 0.9907; neighbours 5 O at 2.07–2.09 Å
Li ×2 at 0.5000 0.9221 0.2052; neighbours 7 O at 2.17–2.25 Å
Li ×2 at 0.5000 0.4423 0.5165; neighbours 5 O at 2.05–2.22 Å
Li ×2 at 0.5000 0.3871 0.2814; neighbours 6 O at 2.10–2.36 Å
Ti ×2 at 0.5000 0.2362 0.3942; neighbours 6 O at 1.88–2.02 Å, 2 Ti at 2.83 Å
Fe ×2 at 0.5000 0.7391 0.3028; neighbours 5 O at 1.89–1.96 Å
Fe ×2 at 0.0000 0.9303 0.5877; neighbours 6 O at 1.78–1.92 Å
Fe ×2 at 0.5000 0.2288 0.1833; neighbours 6 O at 1.92–2.20 Å
Fe ×2 at 0.0000 0.4020 0.9199; neighbours 6 O at 1.79–1.93 Å
Co ×2 at 0.5000 0.7509 0.5077; neighbours 6 O at 1.85–1.95 Å
Co ×2 at 0.5000 0.7308 0.1052; neighbours 6 O at 1.85–1.92 Å
Co ×2 at 0.0000 0.9207 0.8048; neighbours 6 O at 1.86–1.96 Å
Co ×2 at 0.0000 0.4315 0.6888; neighbours 6 O at 1.87–1.90 Å
O ×2 at 0.5000 0.7375 0.4292; neighbours 1 Co at 1.85 Å, 2 Fe at 1.89 Å
O ×2 at 0.5000 0.7831 0.5897; neighbours 3 Fe at 1.92–2.20 Å, 1 Co at 1.95 Å
O ×2 at 0.0000 0.8187 0.9429; neighbours 2 Ti at 1.88 Å, 2 Li at 2.09 Å
O ×2 at 0.0000 0.7663 0.1587; neighbours 3 Co at 1.88–1.92 Å, 2 Li at 2.25 Å
O ×2 at 0.0000 0.9274 0.6635; neighbours 3 Fe at 1.78–2.03 Å, 2 Li at 2.17 Å
O ×2 at 0.5000 0.8726 0.7567; neighbours 2 Co at 1.86 Å, 1 Fe at 1.94 Å, 2 Li at 2.17–2.36 Å
O ×2 at 0.0000 0.8960 0.5092; neighbours 1 Fe at 1.87 Å, 2 Co at 1.91 Å, 2 Li at 2.09 Å
O ×2 at 0.0000 0.8766 0.2779; neighbours 1 Co at 1.89 Å, 2 Fe at 1.95 Å, 2 Li at 2.25 Å
O ×2 at 0.5000 0.9592 0.8558; neighbours 2 Co at 1.89 Å, 1 Ti at 1.94 Å
O ×2 at 0.5000 0.9342 0.0786; neighbours 2 Fe at 1.86 Å, 1 Co at 1.90 Å, 1 Li at 2.07 Å
O ×2 at 0.0000 0.3157 0.5576; neighbours 2 Co at 1.85 Å, 2 Li at 2.05 Å
O ×2 at 0.0000 0.2851 0.3366; neighbours 1 Co at 1.96 Å, 2 Ti at 2.01 Å, 2 Li at 2.12 Å
O ×2 at 0.0000 0.3677 0.8447; neighbours 3 Fe at 1.79–1.96 Å
O ×2 at 0.5000 0.3992 0.7412; neighbours 1 Fe at 1.89 Å, 2 Co at 1.90 Å, 1 Li at 2.10 Å
O ×2 at 0.0000 0.3931 0.0020; neighbours 2 Co at 1.91 Å, 1 Fe at 1.93 Å, 2 Li at 2.05 Å
O ×2 at 0.0000 0.3617 0.2072; neighbours 1 Co at 1.87 Å, 2 Fe at 1.92 Å, 2 Li at 2.26 Å
O ×2 at 0.5000 0.4603 0.6378; neighbours 3 Co at 1.85–1.87 Å
O ×2 at 0.5000 0.4534 0.4223; neighbours 2 Fe at 1.90 Å, 1 Ti at 2.02 Å, 1 Li at 2.22 Å
Volume 293.1 Å³ per formula unit, formation energy -1.671 eV/atom

---

Li10Co3Fe3Ti2O16
Space group P1 (No. 1), 34 atoms in the conventional cell
Cell: a = 5.870 Å, b = 5.876 Å, c = 9.730 Å, α = 89.88 °, β = 89.97 °, γ = 60.55 °
Li ×1 at 0.0019 0.0033 0.0251; neighbours 4 O at 1.86–1.89 Å
Li ×1 at 0.9977 0.9974 0.5253; neighbours 4 O at 1.86–1.89 Å
Li ×1 at 0.7965 0.4017 0.9630; neighbours 6 O at 1.94–2.45 Å
Li ×1 at 0.5996 0.2015 0.4611; neighbours 6 O at 1.94–2.44 Å
Li ×1 at 0.8069 0.8034 0.9645; neighbours 6 O at 1.91–2.34 Å
Li ×1 at 0.6622 0.6763 0.7483; neighbours 6 O at 2.07–2.32 Å
Li ×1 at 0.1918 0.1930 0.4581; neighbours 6 O at 1.91–2.36 Å
Li ×1 at 0.3246 0.3416 0.2471; neighbours 6 O at 2.06–2.29 Å
Li ×1 at 0.3919 0.7997 0.9618; neighbours 6 O at 1.90–2.33 Å
Li ×1 at 0.1966 0.6088 0.4610; neighbours 6 O at 1.90–2.34 Å
Ti ×1 at 0.3459 0.3192 0.9842; neighbours 6 O at 1.90–2.07 Å
Ti ×1 at 0.6784 0.6546 0.4843; neighbours 6 O at 1.89–2.08 Å
Fe ×1 at 0.1692 0.1675 0.7275; neighbours 6 O at 2.00–2.23 Å
Fe ×1 at 0.1742 0.6565 0.7284; neighbours 6 O at 2.00–2.16 Å
Fe ×1 at 0.3439 0.8262 0.2286; neighbours 6 O at 1.99–2.17 Å
Co ×1 at 0.6620 0.1679 0.7257; neighbours 6 O at 2.05–2.18 Å
Co ×1 at 0.8317 0.3395 0.2260; neighbours 6 O at 2.04–2.18 Å
Co ×1 at 0.8334 0.8328 0.2266; neighbours 6 O at 2.03–2.21 Å
O ×1 at 0.0061 0.9917 0.8337; neighbours 4 Li at 1.86–2.45 Å, 2 Fe at 2.00 Å, 1 Co at 2.05 Å
O ×1 at 0.0111 0.9977 0.3348; neighbours 4 Li at 1.86–2.44 Å, 1 Fe at 1.99 Å, 2 Co at 2.03 Å
O ×1 at 0.8217 0.3417 0.5884; neighbours 4 Li at 1.87–2.32 Å, 1 Ti at 1.89 Å, 1 Co at 2.15 Å, 1 Fe at 2.23 Å
O ×1 at 0.6589 0.1778 0.0898; neighbours 4 Li at 1.86–2.29 Å, 1 Ti at 1.90 Å, 2 Co at 2.15–2.21 Å
O ×1 at 0.4934 0.0178 0.8620; neighbours 3 Li at 1.92–2.07 Å, 1 Ti at 1.95 Å, 1 Co at 2.09 Å, 1 Fe at 2.11 Å
O ×1 at 0.9792 0.5116 0.3603; neighbours 3 Li at 1.91–2.08 Å, 1 Ti at 1.96 Å, 2 Co at 2.09 Å
O ×1 at 0.4866 0.4962 0.8538; neighbours 3 Li at 1.90–2.07 Å, 1 Fe at 2.01 Å, 1 Ti at 2.05 Å, 1 Co at 2.10 Å
O ×1 at 0.3258 0.3364 0.6087; neighbours 3 Li at 2.00–2.03 Å, 2 Fe at 2.01 Å, 1 Co at 2.06 Å
O ×1 at 0.5016 0.5153 0.3545; neighbours 3 Li at 1.90–2.06 Å, 1 Fe at 2.01 Å, 1 Ti at 2.05 Å, 1 Co at 2.10 Å
O ×1 at 0.6603 0.6730 0.1087; neighbours 3 Li at 1.98 Å, 1 Fe at 1.99 Å, 2 Co at 2.04 Å
O ×1 at 0.8321 0.8194 0.5979; neighbours 4 Li at 1.88–2.38 Å, 1 Ti at 1.96 Å, 1 Fe at 2.16 Å, 1 Co at 2.18 Å
O ×1 at 0.1806 0.1687 0.0971; neighbours 4 Li at 1.88–2.37 Å, 1 Ti at 1.94 Å, 1 Fe at 2.17 Å, 1 Co at 2.18 Å
O ×1 at 0.0200 0.4977 0.8579; neighbours 3 Li at 1.91–2.12 Å, 2 Fe at 2.03–2.12 Å, 1 Ti at 2.07 Å
O ×1 at 0.5045 0.9795 0.3565; neighbours 3 Li at 1.91–2.14 Å, 1 Fe at 2.02 Å, 1 Ti at 2.08 Å, 1 Co at 2.11 Å
O ×1 at 0.3412 0.8157 0.5972; neighbours 4 Li at 1.89–2.36 Å, 1 Ti at 2.04 Å, 2 Fe at 2.09–2.20 Å
O ×1 at 0.1820 0.6611 0.0975; neighbours 4 Li at 1.89–2.33 Å, 1 Ti at 2.07 Å, 1 Fe at 2.09 Å, 1 Co at 2.18 Å
Volume 292.2 Å³ per formula unit, formation energy -2.088 eV/atom

---

Li4Co3Fe3Ti2O16
Space group Cm (No. 8), 56 atoms in the conventional cell
Cell: a = 9.838 Å, b = 5.723 Å, c = 9.287 Å, β = 90.80 °
Li ×2 at 0.1615 0.5000 0.8992; neighbours 4 O at 1.85–1.97 Å
Li ×2 at 0.4991 0.5000 0.9962; neighbours 4 O at 1.75–1.91 Å
Li ×2 at 0.5018 0.5000 0.4946; neighbours 4 O at 1.75–1.90 Å
Li ×2 at 0.8330 0.5000 0.3918; neighbours 4 O at 1.91–1.96 Å
Ti ×2 at 0.1629 0.5000 0.4960; neighbours 6 O at 1.87–2.13 Å
Ti ×2 at 0.8222 0.5000 0.9908; neighbours 6 O at 1.91–2.01 Å
Fe ×2 at 0.3266 0.5000 0.2150; neighbours 6 O at 1.86–1.93 Å
Fe ×4 at 0.9130 0.2566 0.7173; neighbours 6 O at 1.91–2.08 Å
Co ×4 at 0.0820 0.2550 0.2139; neighbours 6 O at 1.88–1.97 Å
Co ×2 at 0.6699 0.5000 0.7137; neighbours 6 O at 1.86–1.96 Å
O ×4 at 0.0873 0.2467 0.5941; neighbours 1 Ti at 1.87 Å, 1 Li at 1.88 Å, 1 Co at 1.96 Å, 1 Fe at 2.08 Å
O ×2 at 0.0185 0.5000 0.3330; neighbours 2 Co at 1.90 Å, 1 Li at 1.91 Å, 1 Ti at 2.06 Å
O ×2 at 0.1636 0.5000 0.1109; neighbours 1 Fe at 1.86 Å, 2 Co at 1.88 Å, 1 Li at 1.97 Å
O ×2 at 0.4973 0.5000 0.3060; neighbours 1 Li at 1.75 Å, 1 Fe at 1.87 Å, 2 Co at 1.89 Å
O ×2 at 0.5046 0.5000 0.8084; neighbours 1 Li at 1.75 Å, 1 Co at 1.86 Å, 2 Fe at 1.91 Å
O ×4 at 0.2408 0.2810 0.3316; neighbours 1 Fe at 1.87 Å, 1 Co at 1.90 Å, 1 Li at 1.93 Å, 1 Ti at 2.13 Å
O ×2 at 0.6611 0.5000 0.1029; neighbours 1 Li at 1.87 Å, 1 Ti at 1.91 Å, 2 Co at 1.95 Å
O ×2 at 0.3321 0.5000 0.5892; neighbours 1 Ti at 1.87 Å, 1 Li at 1.90 Å, 2 Fe at 2.04 Å
O ×4 at 0.7499 0.2806 0.8440; neighbours 1 Li at 1.90 Å, 1 Co at 1.91 Å, 1 Ti at 1.98 Å, 1 Fe at 2.01 Å
O ×2 at 0.8294 0.5000 0.6025; neighbours 1 Co at 1.89 Å, 2 Fe at 1.93 Å, 1 Li at 1.96 Å
O ×4 at 0.9109 0.2409 0.1020; neighbours 1 Li at 1.91 Å, 1 Fe at 1.93 Å, 1 Co at 1.97 Å, 1 Ti at 2.00 Å
O ×2 at 0.9779 0.5000 0.8536; neighbours 1 Li at 1.85 Å, 2 Fe at 1.98 Å, 1 Ti at 2.01 Å
Volume 261.4 Å³ per formula unit, formation energy -1.994 eV/atom

---

Li4Co3Fe3V2O16
Space group Cm (No. 8), 56 atoms in the conventional cell
Cell: a = 9.922 Å, b = 5.737 Å, c = 9.228 Å, β = 91.27 °
Li ×2 at 0.3358 0.0000 0.0976; neighbours 4 O at 1.87–1.94 Å
Li ×2 at 0.9934 0.0000 0.0069; neighbours 4 O at 1.76–1.98 Å
Li ×2 at 0.9896 0.0000 0.5091; neighbours 4 O at 1.74–2.01 Å
Li ×2 at 0.6701 0.0000 0.6041; neighbours 4 O at 1.90–2.00 Å
V ×2 at 0.3345 0.0000 0.5009; neighbours 6 O at 1.75–2.08 Å
V ×2 at 0.6683 0.0000 0.9963; neighbours 6 O at 1.77–2.06 Å
Fe ×2 at 0.1746 0.0000 0.7748; neighbours 6 O at 1.90–2.17 Å
Fe ×4 at 0.5866 0.2382 0.2777; neighbours 6 O at 1.90–2.17 Å
Co ×4 at 0.4133 0.2416 0.7865; neighbours 6 O at 1.87–2.03 Å
Co ×2 at 0.8258 0.0000 0.2870; neighbours 6 O at 1.88–2.03 Å
O ×4 at 0.4096 0.2412 0.4088; neighbours 1 V at 1.79 Å, 1 Li at 1.91 Å, 1 Co at 2.03 Å, 1 Fe at 2.15 Å
O ×2 at 0.4783 0.0000 0.6676; neighbours 2 Co at 1.89 Å, 1 Li at 2.00 Å, 1 V at 2.08 Å
O ×2 at 0.3367 0.0000 0.8927; neighbours 2 Co at 1.87 Å, 1 Li at 1.89 Å, 1 Fe at 1.92 Å
O ×2 at 0.9952 0.0000 0.6977; neighbours 1 Li at 1.74 Å, 2 Co at 1.89 Å, 1 Fe at 1.90 Å
O ×2 at 0.9938 0.0000 0.1978; neighbours 1 Li at 1.76 Å, 1 Co at 1.88 Å, 2 Fe at 1.90 Å
O ×4 at 0.2675 0.2266 0.6555; neighbours 1 Co at 1.87 Å, 1 Li at 1.90 Å, 1 Fe at 1.95 Å, 1 V at 2.05 Å
O ×2 at 0.8272 0.0000 0.9006; neighbours 1 V at 1.82 Å, 1 Li at 1.90 Å, 2 Co at 2.02 Å
O ×2 at 0.1732 0.0000 0.4209; neighbours 1 V at 1.75 Å, 1 Li at 2.01 Å, 2 Fe at 2.17 Å
O ×4 at 0.7468 0.2144 0.1561; neighbours 1 Co at 1.88 Å, 1 Li at 1.94 Å, 1 Fe at 1.97 Å, 1 V at 2.06 Å
O ×2 at 0.6683 0.0000 0.3980; neighbours 1 Co at 1.89 Å, 1 Li at 1.90 Å, 2 Fe at 1.93 Å
O ×4 at 0.5847 0.2372 0.9116; neighbours 1 V at 1.77 Å, 1 Li at 1.98 Å, 1 Co at 2.03 Å, 1 Fe at 2.17 Å
O ×2 at 0.5190 0.0000 0.1476; neighbours 1 Li at 1.87 Å, 2 Fe at 1.93 Å, 1 V at 2.06 Å
Volume 262.6 Å³ per formula unit, formation energy -1.865 eV/atom

---

CoLu2FeO6
Space group P2_1/c (No. 14), 20 atoms in the conventional cell
Cell: a = 5.120 Å, b = 5.465 Å, c = 8.943 Å, β = 124.40 °
Lu ×4 at 0.2714 0.4253 0.7503; neighbours 9 O at 2.18–3.09 Å
Fe ×2 at 0.0000 0.0000 0.5000; neighbours 6 O at 1.98–2.01 Å
Co ×2 at 0.5000 0.5000 0.5000; neighbours 6 O at 1.91–1.93 Å
O ×4 at 0.1428 0.0380 0.7557; neighbours 1 Co at 1.91 Å, 1 Fe at 1.98 Å, 3 Lu at 2.18–3.09 Å
O ×4 at 0.3737 0.1998 0.5571; neighbours 1 Co at 1.93 Å, 1 Fe at 2.00 Å, 3 Lu at 2.23–2.58 Å
O ×4 at 0.7490 0.1909 0.9437; neighbours 1 Co at 1.92 Å, 1 Fe at 2.01 Å, 3 Lu at 2.22–2.61 Å
Volume 103.2 Å³ per formula unit, formation energy -2.750 eV/atom

---

Mg14FeCo
Space group Pm (No. 6), 16 atoms in the conventional cell
Cell: a = 6.197 Å, b = 9.851 Å, c = 6.224 Å, β = 119.43 °
Mg ×1 at 0.6639 0.5000 0.3364; neighbours 12 Mg at 3.05–3.34 Å
Mg ×1 at 0.1655 0.5000 0.8368; neighbours 12 Mg at 3.06–3.32 Å
Mg ×1 at 0.6504 0.0000 0.8565; neighbours 8 Mg at 2.98–3.14 Å, 2 Co at 3.07–3.20 Å, 2 Fe at 3.08–3.21 Å
Mg ×1 at 0.6658 0.5000 0.8331; neighbours 12 Mg at 3.09–3.20 Å
Mg ×1 at 0.1599 0.0000 0.3467; neighbours 2 Co at 2.76–3.49 Å, 2 Fe at 2.80–3.41 Å, 8 Mg at 2.91–3.14 Å
Mg ×1 at 0.1699 0.5000 0.3312; neighbours 12 Mg at 3.05–3.43 Å
Mg ×2 at 0.8358 0.7692 0.6678; neighbours 1 Co at 2.74 Å, 1 Fe at 2.75 Å, 10 Mg at 3.03–3.20 Å
Mg ×2 at 0.3439 0.7893 0.1497; neighbours 10 Mg at 2.91–3.43 Å, 1 Co at 2.95 Å, 1 Fe at 2.95 Å
Mg ×2 at 0.8357 0.7534 0.1738; neighbours 11 Mg at 2.98–3.25 Å, 1 Fe at 2.99 Å
Mg ×2 at 0.3246 0.7567 0.6633; neighbours 1 Co at 2.94 Å, 11 Mg at 2.95–3.27 Å
Fe ×1 at 0.7282 0.0000 0.3839; neighbours 1 Co at 2.41 Å, 10 Mg at 2.75–3.41 Å
Co ×1 at 0.1164 0.0000 0.7665; neighbours 1 Fe at 2.41 Å, 10 Mg at 2.74–3.49 Å
Volume 330.9 Å³ per formula unit, formation energy 0.106 eV/atom

---

Mg14FeCo
Space group P-6m2 (No. 187), 16 atoms in the conventional cell
Cell: a = 6.191 Å, c = 9.846 Å
Mg ×3 at 0.6684 0.8342 0.0000; neighbours 10 Mg at 3.04–3.11 Å, 2 Fe at 3.10 Å
Mg ×3 at 0.6657 0.8328 0.5000; neighbours 10 Mg at 3.05–3.10 Å, 2 Co at 3.10 Å
Mg ×6 at 0.8253 0.1747 0.2530; neighbours 10 Mg at 2.95–3.24 Å, 1 Co at 2.97 Å, 1 Fe at 3.02 Å
Mg ×2 at 0.3333 0.6667 0.2485; neighbours 12 Mg at 3.04–3.10 Å
Fe ×1 at 0.6667 0.3333 0.0000; neighbours 12 Mg at 3.02–3.10 Å
Co ×1 at 0.6667 0.3333 0.5000; neighbours 12 Mg at 2.97–3.10 Å
Volume 326.8 Å³ per formula unit, formation energy 0.129 eV/atom

---

MgCoFeO4
Space group P2/m (No. 10), 7 atoms in the conventional cell
Cell: a = 4.922 Å, b = 2.900 Å, c = 5.035 Å, β = 106.81 °
Mg ×1 at 0.5000 0.0000 0.5000; neighbours 6 O at 2.04–2.10 Å
Fe ×1 at 0.0000 0.0000 0.0000; neighbours 6 O at 1.98–2.05 Å
Co ×1 at 0.5000 0.5000 0.0000; neighbours 6 O at 1.91 Å
O ×2 at 0.2550 0.5000 0.2331; neighbours 1 Co at 1.91 Å, 2 Fe at 2.05 Å, 2 Mg at 2.10 Å
O ×2 at 0.7147 0.0000 0.2081; neighbours 2 Co at 1.92 Å, 1 Fe at 1.98 Å, 1 Mg at 2.04 Å
Volume 68.8 Å³ per formula unit, formation energy -1.931 eV/atom